Crystal structure (calculated, ±5 kJ/mol per atom)

### Yb3Re
Space group P6_3/mmc (No. 194), 8 atoms in the conventional cell
Cell: a = 6.545 Å, c = 5.007 Å
Yb ×6 at 0.1761 0.3522 0.2500
Re ×2 at 0.3333 0.6667 0.7500
Volume 92.9 Å³ per formula unit, formation energy 197 kJ/mol
Same arrangement of atoms: Nd3In, Dy3Al

---

Crystal structures (±0.07 eV per atom)

URuRhSi2
Space group I-4m2 (No. 119), 10 atoms in the conventional cell
Cell: a = 4.062 Å, c = 9.792 Å
U ×2 at 0.0000 0.0000 0.5000; neighbours 10 Si at 3.12–3.69 Å, 4 Ru at 3.18 Å, 4 Rh at 3.18 Å, 4 U at 4.06 Å
Si ×4 at 0.0000 0.0000 0.1236; neighbours 2 Ru at 2.38 Å, 2 Rh at 2.38 Å, 1 Si at 2.42 Å, 5 U at 3.12–3.69 Å
Ru ×2 at 0.5000 0.0000 0.2500; neighbours 4 Si at 2.38 Å, 4 Rh at 2.87 Å, 4 U at 3.18 Å
Rh ×2 at 0.0000 0.5000 0.2500; neighbours 4 Si at 2.38 Å, 4 Ru at 2.87 Å, 4 U at 3.18 Å
Volume 80.8 Å³ per formula unit, formation energy -4.26 eV per formula unit
Same arrangement of atoms: UNiCuGe2, UReRuSi2, UCoNiGe2, TbRuRhSi2

---

Tb2RuRh
Space group Fm-3m (No. 225), 16 atoms in the conventional cell
Cell: a = 6.782 Å
Tb ×8 at 0.2500 0.2500 0.7500; neighbours 4 Rh at 2.94 Å, 4 Ru at 2.94 Å, 18 Tb at 3.39–4.80 Å
Ru ×4 at 0.0000 0.0000 0.5000; neighbours 8 Tb at 2.94 Å, 6 Rh at 3.39 Å
Rh ×4 at 0.0000 0.0000 0.0000; neighbours 8 Tb at 2.94 Å, 6 Ru at 3.39 Å
Volume 78.0 Å³ per formula unit, formation energy -2.26 eV per formula unit

---

Ti2RuRh
Space group Fm-3m (No. 225), 16 atoms in the conventional cell
Cell: a = 6.140 Å
Ti ×8 at 0.7500 0.7500 0.7500; neighbours 4 Ru at 2.66 Å, 4 Rh at 2.66 Å, 6 Ti at 3.07 Å
Ru ×4 at 0.0000 0.5000 0.5000; neighbours 8 Ti at 2.66 Å, 6 Rh at 3.07 Å
Rh ×4 at 0.5000 0.5000 0.5000; neighbours 8 Ti at 2.66 Å, 6 Ru at 3.07 Å
Volume 57.9 Å³ per formula unit, formation energy -2.92 eV per formula unit
Same arrangement of atoms: HfPd2Al, MnTcAl2, Ti2WAl, BeMnIr2

---

Tm2RuRh
Space group Fm-3m (No. 225), 16 atoms in the conventional cell
Cell: a = 6.666 Å
Tm ×8 at 0.7500 0.7500 0.2500; neighbours 4 Rh at 2.89 Å, 4 Ru at 2.89 Å, 18 Tm at 3.33–4.71 Å
Ru ×4 at 0.5000 0.5000 0.5000; neighbours 8 Tm at 2.89 Å, 6 Rh at 3.33 Å
Rh ×4 at 0.5000 0.0000 0.5000; neighbours 8 Tm at 2.89 Å, 6 Ru at 3.33 Å
Volume 74.0 Å³ per formula unit, formation energy -2.72 eV per formula unit

---

URu2Rh
Space group P4/mmm (No. 123), 4 atoms in the conventional cell
Cell: a = 3.991 Å, c = 3.919 Å
U ×1 at 0.5000 0.5000 0.0000; neighbours 8 Ru at 2.80 Å, 4 Rh at 2.82 Å, 6 U at 3.92–3.99 Å
Ru ×2 at 0.5000 0.0000 0.5000; neighbours 4 U at 2.80 Å, 4 Rh at 2.80 Å, 4 Ru at 2.82 Å
Rh ×1 at 0.0000 0.0000 0.0000; neighbours 8 Ru at 2.80 Å, 4 U at 2.82 Å
Volume 62.4 Å³ per formula unit, formation energy -1.77 eV per formula unit
Same arrangement of atoms: TbAgSn2, HoAgSn2, LaCd2In, LiYIn2

---

Y2RuRh
Space group Fm-3m (No. 225), 16 atoms in the conventional cell
Cell: a = 6.767 Å
Y ×8 at 0.7500 0.7500 0.7500; neighbours 4 Rh at 2.93 Å, 4 Ru at 2.93 Å, 6 Y at 3.38 Å
Ru ×4 at 0.5000 0.0000 0.0000; neighbours 8 Y at 2.93 Å, 6 Rh at 3.38 Å
Rh ×4 at 0.0000 0.0000 0.0000; neighbours 8 Y at 2.93 Å, 6 Ru at 3.38 Å
Volume 77.5 Å³ per formula unit, formation energy -2.32 eV per formula unit
Same arrangement of atoms: Hf2TcIr, ErAg2In, Mg2IrPd, ZrCo2In

---

Rh3S4
Space group C2/m (No. 12), 42 atoms in the conventional cell
Cell: a = 10.366 Å, b = 10.713 Å, c = 6.230 Å, β = 108.27 °
Rh ×4 at 0.0000 0.8403 0.5000; neighbours 6 S at 2.31–2.36 Å
Rh ×2 at 0.0000 0.0000 0.0000; neighbours 6 S at 2.35–2.38 Å
Rh ×4 at 0.8497 0.5000 0.5542; neighbours 5 S at 2.27–2.37 Å
Rh ×8 at 0.1363 0.3546 0.0494; neighbours 4 S at 2.26–2.37 Å
S ×8 at 0.1506 0.2895 0.4014; neighbours 1 S at 2.21 Å, 3 Rh at 2.26–2.31 Å
S ×4 at 0.6173 0.5000 0.3894; neighbours 4 Rh at 2.30–2.35 Å
S ×8 at 0.8735 0.8423 0.1130; neighbours 4 Rh at 2.33–2.38 Å
S ×4 at 0.0828 0.5000 0.7699; neighbours 4 Rh at 2.27–2.37 Å
Volume 109.5 Å³ per formula unit, formation energy -3.88 eV per formula unit

---

RhS2
Space group Pa-3 (No. 205), 12 atoms in the conventional cell
Cell: a = 5.697 Å
Rh ×4 at 0.0000 0.5000 0.5000; neighbours 6 S at 2.40 Å
S ×8 at 0.3922 0.1078 0.8922; neighbours 1 S at 2.13 Å, 3 Rh at 2.40 Å
Volume 46.2 Å³ per formula unit, formation energy -1.35 eV per formula unit
Same arrangement of atoms: PdAs2, FeS2, NiP2, OsSe2